# Relaxed crystal structures (computed, from a machine-learned potential, ±0.03 eV per atom)

### TaMo2W2Se10
Space group P3m1 (No. 156), 30 atoms in the conventional cell
Cell: a = 3.309 Å, c = 64.473 Å
Ta ×1 at 0.0000 0.0000 0.1499
Ta ×1 at 0.0000 0.0000 0.3500
Mo ×1 at 0.0000 0.0000 0.5500
Mo ×1 at 0.0000 0.0000 0.7500
Mo ×1 at 0.0000 0.0000 0.9501
Mo ×1 at 0.6667 0.3333 0.0499
W ×1 at 0.6667 0.3333 0.2500
W ×1 at 0.6667 0.3333 0.4501
W ×1 at 0.6667 0.3333 0.6500
W ×1 at 0.6667 0.3333 0.8500
Se ×1 at 0.0000 0.0000 0.0242
Se ×1 at 0.0000 0.0000 0.2242
Se ×1 at 0.0000 0.0000 0.4243
Se ×1 at 0.0000 0.0000 0.6242
Se ×1 at 0.0000 0.0000 0.8243
Se ×1 at 0.6667 0.3333 0.1764
Se ×1 at 0.6667 0.3333 0.3765
Se ×1 at 0.6667 0.3333 0.5757
Se ×1 at 0.6667 0.3333 0.7757
Se ×1 at 0.6667 0.3333 0.9758
Se ×1 at 0.6667 0.3333 0.1234
Se ×1 at 0.6667 0.3333 0.3235
Se ×1 at 0.6667 0.3333 0.5243
Se ×1 at 0.6667 0.3333 0.7243
Se ×1 at 0.6667 0.3333 0.9244
Se ×1 at 0.0000 0.0000 0.0755
Se ×1 at 0.0000 0.0000 0.2758
Se ×1 at 0.0000 0.0000 0.4759
Se ×1 at 0.0000 0.0000 0.6758
Se ×1 at 0.0000 0.0000 0.8758
Volume 305.7 Å³ per formula unit, formation energy −11.07 eV per formula unit

### Na5Zr4Si3P3O24
Space group R32 (No. 155), 117 atoms in the conventional cell
Cell: a = 8.996 Å, c = 22.392 Å
Na ×6 at 0.3333 0.6667 0.4153
Na ×9 at 0.0000 0.6411 0.5000
Zr ×6 at 0.3333 0.6667 0.5658
Zr ×6 at 0.0000 0.0000 0.3960
Si ×9 at 0.7086 0.7086 0.5000
P ×9 at 0.0321 0.6667 0.6667
O ×18 at 0.8693 0.5327 0.3892
O ×18 at 0.5185 0.6847 0.5074
O ×18 at 0.8338 0.7933 0.5567
O ×18 at 0.3522 0.4956 0.3342
Volume 523.2 Å³ per formula unit, formation energy −119.33 eV per formula unit

### Hg11Ga4P4Cl16
Space group C2/m (No. 12), 70 atoms in the conventional cell
Cell: a = 12.640 Å, b = 7.286 Å, c = 22.144 Å, β = 100.35 °
Ga ×4 at 0.3703 0.0000 0.1153
Ga ×4 at 0.2875 0.5000 0.3843
Hg ×4 at 0.4785 0.0000 0.4412
Hg ×4 at 0.0384 0.0000 0.1185
Hg ×2 at 0.0000 0.0000 0.0000
Hg ×4 at 0.2550 0.0000 0.2810
Hg ×8 at 0.0054 0.2498 0.2802
P ×4 at 0.4377 0.0000 0.3299
P ×4 at 0.0737 0.0000 0.2314
Cl ×4 at 0.2566 0.5000 0.2836
Cl ×4 at 0.4610 0.5000 0.4143
Cl ×8 at 0.3027 0.7596 0.1544
Cl ×4 at 0.0427 0.5000 0.1542
Cl ×8 at 0.2139 0.2533 0.4136
Cl ×4 at 0.3392 0.0000 0.0170
Volume 1003.1 Å³ per formula unit, formation energy −29.61 eV per formula unit

### MgMo2S4
Space group C2/m (No. 12), 14 atoms in the conventional cell
Cell: a = 12.487 Å, b = 3.277 Å, c = 5.882 Å, β = 95.66 °
Mg ×2 at 0.5000 0.5000 0.0000
Mo ×4 at 0.2482 0.5000 0.3035
S ×4 at 0.3570 0.0000 0.0914
S ×4 at 0.3833 0.5000 0.6119
Volume 119.8 Å³ per formula unit, formation energy −7.00 eV per formula unit

### Sr2CuS2Cl2
Space group I4/mmm (No. 139), 14 atoms in the conventional cell
Cell: a = 4.641 Å, c = 14.924 Å
Sr ×4 at 0.0000 0.0000 0.6469
Cu ×2 at 0.0000 0.0000 0.0000
S ×4 at 0.0000 0.0000 0.8392
Cl ×4 at 0.0000 0.5000 0.0000
Volume 160.7 Å³ per formula unit, formation energy −11.88 eV per formula unit

### Rb3ZnV2P4O17
Space group P2_12_12_1 (No. 19), 108 atoms in the conventional cell
Cell: a = 7.113 Å, b = 9.342 Å, c = 23.433 Å
Rb ×4 at 0.2307 0.1201 0.5554
Rb ×4 at 0.2197 0.6346 0.6591
Rb ×4 at 0.6938 0.9204 0.6676
V ×4 at 0.4506 0.7589 0.5090
V ×4 at 0.7311 0.5153 0.7396
Zn ×4 at 0.7411 0.2666 0.5988
P ×4 at 0.7445 0.6059 0.5945
P ×4 at 0.7347 0.0234 0.4956
P ×4 at 0.9843 0.7385 0.8071
P ×4 at 0.5682 0.7773 0.8069
O ×4 at 0.5664 0.6879 0.7528
O ×4 at 0.4981 0.9276 0.7962
O ×4 at 0.5657 0.6933 0.5780
O ×4 at 0.4139 0.8114 0.4328
O ×4 at 0.5660 0.9373 0.5225
O ×4 at 0.7706 0.6158 0.6580
O ×4 at 0.4139 0.5692 0.4882
O ×4 at 0.1023 0.8666 0.7929
O ×4 at 0.2453 0.7950 0.5330
O ×4 at 0.7337 0.4567 0.5699
O ×4 at 0.9421 0.1639 0.6399
O ×4 at 0.9584 0.6373 0.7573
O ×4 at 0.7510 0.1628 0.5283
O ×4 at 0.5231 0.2027 0.6430
O ×4 at 0.7831 0.8013 0.8244
O ×4 at 0.7074 0.4462 0.8024
O ×4 at 0.7160 0.0446 0.4333
Volume 389.3 Å³ per formula unit, formation energy −68.27 eV per formula unit

# Relaxed crystal structures (±0.05 eV/atom)

### Rb2EuAuCl6
Space group Fm-3m (No. 225), 40 atoms in the conventional cell
Cell: a = 10.654 Å
Rb ×8; neighbours 12 Cl at 3.77 Å
Eu ×4; neighbours 6 Cl at 2.64 Å
Au ×4; neighbours 6 Cl at 2.68 Å
Cl ×24; neighbours 1 Eu at 2.64 Å, 1 Au at 2.68 Å, 4 Rb at 3.77 Å
Volume 302.3 Å³ per formula unit, formation energy -1.818 eV/atom
Same arrangement of atoms: Cs2CuCeI6, K2CuNdBr6, Ba2YbTaO6, Cs2TlAgBr6

---

### Tb3FeB7
Space group Cmcm (No. 63), 44 atoms in the conventional cell
Cell: a = 3.411 Å, b = 15.744 Å, c = 9.297 Å
Tb ×8; neighbours 11 B at 2.61–2.71 Å, 2 Fe at 3.00–3.06 Å, 7 Tb at 3.41–3.62 Å
Tb ×4; neighbours 11 B at 2.62–3.42 Å, 1 Fe at 2.98 Å, 8 Tb at 3.41–3.62 Å
Fe ×4; neighbours 10 B at 2.26 Å, 5 Tb at 2.98–3.06 Å, 2 Fe at 3.41 Å
B ×4; neighbours 2 B at 1.71 Å, 2 Fe at 2.26 Å, 5 Tb at 2.65–3.42 Å
B ×8; neighbours 3 B at 1.90–1.94 Å, 6 Tb at 2.65–2.71 Å
B ×8; neighbours 3 B at 1.78–1.90 Å, 2 Fe at 2.27 Å, 4 Tb at 2.62–2.65 Å
B ×8; neighbours 3 B at 1.71–1.96 Å, 2 Fe at 2.27 Å, 4 Tb at 2.61–2.65 Å
Volume 124.8 Å³ per formula unit, formation energy -0.616 eV/atom

---

### NdPdSb2
Space group P4/nmm (No. 129), 8 atoms in the conventional cell
Cell: a = 4.396 Å, c = 9.757 Å
Nd ×2; neighbours 9 Sb at 3.23–3.95 Å, 4 Pd at 3.27 Å, 4 Nd at 4.40 Å
Sb ×2; neighbours 4 Pd at 2.68 Å, 5 Nd at 3.23–3.95 Å
Sb ×2; neighbours 4 Sb at 3.11 Å, 4 Nd at 3.30 Å
Pd ×2; neighbours 4 Sb at 2.68 Å, 4 Pd at 3.11 Å, 4 Nd at 3.27 Å
Volume 94.3 Å³ per formula unit, formation energy -1.001 eV/atom
Same arrangement of atoms: DyCuSb2, CeCuSb2, PrPdSb2, PrAuBi2

---

### LaLu3S6
Space group P2_1/m (No. 11), 20 atoms in the conventional cell
Cell: a = 10.902 Å, b = 3.928 Å, c = 11.160 Å, β = 108.99 °
La ×2; neighbours 8 S at 2.92–3.03 Å
Lu ×2; neighbours 7 S at 2.64–2.85 Å
Lu ×2; neighbours 6 S at 2.62–2.72 Å
Lu ×2; neighbours 6 S at 2.60–2.73 Å
S ×2; neighbours 4 Lu at 2.62–2.84 Å
S ×2; neighbours 3 Lu at 2.60–2.68 Å, 1 La at 3.00 Å
S ×2; neighbours 4 Lu at 2.65–2.72 Å
S ×2; neighbours 3 Lu at 2.66–2.73 Å, 2 La at 3.01 Å
S ×2; neighbours 3 Lu at 2.71–2.80 Å, 2 La at 3.03 Å
S ×2; neighbours 2 Lu at 2.85 Å, 3 La at 2.92–2.95 Å
Volume 226.0 Å³ per formula unit, formation energy -2.414 eV/atom

---

### PrCo3P2
Space group Pmmn (No. 59), 36 atoms in the conventional cell
Cell: a = 3.756 Å, b = 10.626 Å, c = 12.365 Å
Pr ×2; neighbours 8 P at 2.93–3.68 Å, 10 Co at 2.93–3.22 Å, 4 Pr at 3.76–3.88 Å
Pr ×4; neighbours 8 P at 2.86–3.85 Å, 10 Co at 2.92–3.43 Å, 4 Pr at 3.76–3.88 Å
Co ×2; neighbours 5 P at 2.27–2.56 Å, 8 Co at 2.66–2.82 Å, 2 Pr at 3.43 Å
Co ×2; neighbours 3 P at 2.25–2.32 Å, 6 Pr at 2.92 Å
Co ×2; neighbours 4 P at 2.17–2.26 Å, 6 Co at 2.58–2.82 Å, 2 Pr at 3.08 Å
Co ×4; neighbours 4 P at 2.23–2.31 Å, 5 Co at 2.58–2.66 Å, 3 Pr at 3.05–3.13 Å
Co ×4; neighbours 4 P at 2.26–2.41 Å, 4 Co at 2.71–2.75 Å, 4 Pr at 3.04–3.22 Å
Co ×4; neighbours 4 P at 2.30–2.35 Å, 5 Co at 2.53–2.79 Å, 3 Pr at 3.01–3.15 Å
P ×2; neighbours 5 Co at 2.23–2.26 Å, 4 Pr at 2.93 Å
P ×2; neighbours 7 Co at 2.27–2.41 Å, 4 Pr at 2.93–3.77 Å
P ×4; neighbours 5 Co at 2.26–2.33 Å, 5 Pr at 2.91–3.68 Å
P ×4; neighbours 7 Co at 2.17–2.56 Å, 3 Pr at 2.86–3.85 Å
Volume 82.3 Å³ per formula unit, formation energy -0.911 eV/atom

---

### HoB2
Space group P6/mmm (No. 191), 3 atoms in the conventional cell
Cell: a = 3.266 Å, c = 3.803 Å
Ho ×1; neighbours 12 B at 2.68 Å, 8 Ho at 3.27–3.80 Å
B ×2; neighbours 3 B at 1.89 Å, 6 Ho at 2.68 Å
Volume 35.1 Å³ per formula unit, formation energy -0.693 eV/atom
Same arrangement of atoms: SmB2, SrGa2, DyB2, MgB2

---

### Al4Fe3O12
Space group C2/m (No. 12), 76 atoms in the conventional cell
Cell: a = 9.720 Å, b = 5.672 Å, c = 13.857 Å, β = 90.79 °
Al ×2; neighbours 6 O at 1.89 Å
Al ×4; neighbours 6 O at 1.89–1.91 Å
Al ×8; neighbours 6 O at 1.84–2.04 Å
Al ×2; neighbours 6 O at 1.88–1.91 Å
Fe ×4; neighbours 4 O at 1.82–1.84 Å
Fe ×4; neighbours 4 O at 1.84–1.95 Å
Fe ×4; neighbours 4 O at 1.64–1.96 Å
O ×4; neighbours 1 Fe at 1.82 Å, 2 Al at 1.91 Å
O ×4; neighbours 3 Al at 1.91 Å, 1 Fe at 1.95 Å
O ×4; neighbours 1 Fe at 1.74 Å, 2 Al at 1.92 Å
O ×8; neighbours 1 Fe at 1.84 Å, 2 Al at 1.89 Å
O ×8; neighbours 1 Fe at 1.64 Å, 1 Al at 2.04 Å
O ×8; neighbours 1 Fe at 1.84 Å, 2 Al at 1.85–1.88 Å
O ×4; neighbours 3 Al at 1.90 Å, 1 Fe at 1.96 Å
O ×4; neighbours 2 Al at 1.84 Å, 1 Fe at 1.88 Å
O ×4; neighbours 1 Fe at 1.84 Å, 2 Al at 1.89 Å
Volume 191.0 Å³ per formula unit, formation energy -2.247 eV/atom

---

### K3Ta2AsS11
Space group Cc (No. 9), 68 atoms in the conventional cell
Cell: a = 14.227 Å, b = 12.408 Å, c = 9.464 Å, β = 100.26 °
K ×4; neighbours 12 S at 3.19–4.04 Å
K ×4; neighbours 10 S at 3.14–3.93 Å
K ×4; neighbours 11 S at 3.18–4.03 Å
Ta ×4; neighbours 7 S at 2.22–2.74 Å
Ta ×4; neighbours 7 S at 2.21–2.82 Å
As ×4; neighbours 3 S at 2.24–2.27 Å
S ×4; neighbours 1 S at 2.09 Å, 2 Ta at 2.47–2.82 Å, 4 K at 3.34–3.93 Å
S ×4; neighbours 1 As at 2.27 Å, 1 Ta at 2.53 Å, 3 K at 3.45–3.81 Å
S ×4; neighbours 1 S at 2.08 Å, 2 Ta at 2.51–2.63 Å, 2 K at 3.52–3.89 Å
S ×4; neighbours 1 S at 2.08 Å, 1 Ta at 2.47 Å, 2 K at 3.16–3.26 Å
S ×4; neighbours 1 S at 2.06 Å, 1 Ta at 2.45 Å, 3 K at 3.18–3.88 Å
S ×4; neighbours 1 As at 2.24 Å, 1 Ta at 2.48 Å, 4 K at 3.75–4.04 Å
S ×4; neighbours 1 S at 2.09 Å, 1 Ta at 2.45 Å, 3 K at 3.28–3.88 Å
S ×4; neighbours 1 Ta at 2.22 Å, 4 K at 3.14–3.34 Å
S ×4; neighbours 1 Ta at 2.21 Å, 4 K at 3.22–3.40 Å
S ×4; neighbours 1 S at 2.06 Å, 2 Ta at 2.46–2.74 Å, 2 K at 3.31–3.44 Å
S ×4; neighbours 1 As at 2.25 Å, 1 Ta at 2.49 Å, 2 K at 3.19–3.33 Å
Volume 411.0 Å³ per formula unit, formation energy -0.963 eV/atom